# Crystal structure (calculated, ±3 kJ/mol per atom)

### MgBiTaO5
Space group Pbca (No. 61), 64 atoms in the conventional cell
Cell: a = 5.283 Å, b = 15.554 Å, c = 9.835 Å
Mg ×8 at 0.9858 0.4169 0.3479
Ta ×8 at 0.5723 0.5632 0.3827
Bi ×8 at 0.4305 0.2500 0.8640
O ×8 at 0.4500 0.6723 0.3056
O ×8 at 0.6731 0.0527 0.9732
O ×8 at 0.7243 0.1711 0.7720
O ×8 at 0.2701 0.5070 0.2638
O ×8 at 0.8184 0.8797 0.9860
Volume 101.0 Å³ per formula unit, formation energy −1944 kJ/mol